# Crystal structures (calculated, from a machine-learned potential, ±1.2 kcal/mol per atom)

### Na3Ag
Space group Fm-3m (No. 225), 16 atoms in the conventional cell
Cell: a = 7.516 Å
Na ×8 at 0.7500 0.7500 0.2500; neighbours 4 Ag at 3.25 Å, 10 Na at 3.25–3.76 Å
Na ×4 at 0.0000 0.0000 0.5000; neighbours 8 Na at 3.25 Å, 6 Ag at 3.76 Å
Ag ×4 at 0.0000 0.0000 0.0000; neighbours 14 Na at 3.25–3.76 Å
Volume 106.2 Å³ per formula unit, formation energy 6 kcal/mol

### RbNa2Mn3P4ClO14
Space group C2/c (No. 15), 100 atoms in the conventional cell
Cell: a = 21.047 Å, b = 5.212 Å, c = 13.786 Å, β = 119.74 °
Rb ×4 at 0.5000 0.0000 0.0000; neighbours 12 O at 3.09–3.63 Å, 2 Cl at 3.45 Å
Na ×8 at 0.7798 0.4731 0.8466; neighbours 7 O at 2.32–3.03 Å
Mn ×8 at 0.6561 0.0125 0.8437; neighbours 5 O at 2.09–2.20 Å, 1 Cl at 2.89 Å
Mn ×4 at 0.5000 0.4477 0.7500; neighbours 4 O at 2.03–2.27 Å, 2 Cl at 2.54–2.67 Å
P ×8 at 0.6577 0.5148 0.9928; neighbours 4 O at 1.51–1.61 Å
P ×8 at 0.8821 0.9952 0.8304; neighbours 4 O at 1.51–1.61 Å
Cl ×4 at 0.5000 0.9598 0.7500; neighbours 4 Mn at 2.54–2.89 Å, 2 Rb at 3.45 Å
O ×8 at 0.4604 0.5042 0.8557; neighbours 1 P at 1.51 Å, 1 Mn at 2.03 Å, 2 Rb at 3.11–3.15 Å
O ×8 at 0.1076 0.9494 0.0476; neighbours 2 P at 1.61 Å, 1 Na at 3.03 Å, 2 Rb at 3.09–3.51 Å
O ×8 at 0.6532 0.2336 0.7059; neighbours 1 P at 1.51 Å, 1 Mn at 2.20 Å, 2 Na at 2.32–2.70 Å, 1 Rb at 3.29 Å
O ×8 at 0.6182 0.3709 0.8821; neighbours 1 P at 1.52 Å, 2 Mn at 2.20–2.27 Å
O ×8 at 0.6576 0.8028 0.9780; neighbours 1 P at 1.51 Å, 1 Mn at 2.14 Å, 1 Na at 2.41 Å, 1 Rb at 3.63 Å
O ×8 at 0.8332 0.2074 0.7544; neighbours 1 P at 1.52 Å, 1 Mn at 2.17 Å, 2 Na at 2.41–2.49 Å
O ×8 at 0.7682 0.0948 0.9269; neighbours 1 P at 1.51 Å, 1 Mn at 2.09 Å, 1 Na at 2.33 Å
Volume 328.3 Å³ per formula unit, formation energy -1450 kcal/mol

### Ba3SrCu4Y8O20
Space group Pm (No. 6), 36 atoms in the conventional cell
Cell: a = 7.089 Å, b = 5.627 Å, c = 12.092 Å, β = 90.07 °
Ba ×1 at 0.0701 0.0000 0.9050; neighbours 11 O at 2.60–3.22 Å
Ba ×1 at 0.5696 0.5000 0.5940; neighbours 11 O at 2.56–3.22 Å
Ba ×1 at 0.9309 0.5000 0.0952; neighbours 11 O at 2.60–3.22 Å
Sr ×1 at 0.4202 0.0000 0.4080; neighbours 11 O at 2.51–3.30 Å
Y ×1 at 0.8951 0.0000 0.5727; neighbours 7 O at 2.27–2.36 Å
Y ×1 at 0.6029 0.0000 0.0745; neighbours 7 O at 2.27–2.36 Å
Y ×1 at 0.1051 0.5000 0.4258; neighbours 7 O at 2.27–2.35 Å
Y ×1 at 0.3965 0.5000 0.9260; neighbours 7 O at 2.27–2.36 Å
Y ×1 at 0.6160 0.0000 0.7871; neighbours 7 O at 2.30–2.34 Å
Y ×1 at 0.8823 0.0000 0.2894; neighbours 7 O at 2.28–2.34 Å
Y ×1 at 0.3848 0.5000 0.2129; neighbours 7 O at 2.29–2.34 Å
Y ×1 at 0.1166 0.5000 0.7107; neighbours 7 O at 2.29–2.34 Å
Cu ×1 at 0.2151 0.0000 0.1615; neighbours 5 O at 1.97–2.22 Å
Cu ×1 at 0.2871 0.0000 0.6589; neighbours 5 O at 1.96–2.19 Å
Cu ×1 at 0.7866 0.5000 0.8395; neighbours 5 O at 1.97–2.20 Å
Cu ×1 at 0.7129 0.5000 0.3411; neighbours 5 O at 1.96–2.19 Å
O ×1 at 0.5761 0.0000 0.5946; neighbours 1 Cu at 2.19 Å, 2 Y at 2.28–2.34 Å, 1 Sr at 2.51 Å, 2 Ba at 2.81 Å
O ×1 at 0.9198 0.0000 0.1012; neighbours 1 Cu at 2.22 Å, 2 Y at 2.27–2.29 Å, 3 Ba at 2.60–2.82 Å
O ×1 at 0.4218 0.5000 0.4011; neighbours 1 Cu at 2.19 Å, 2 Y at 2.27–2.29 Å, 1 Ba at 2.56 Å, 2 Sr at 2.81 Å
O ×1 at 0.0798 0.5000 0.8992; neighbours 1 Cu at 2.20 Å, 2 Y at 2.27–2.29 Å, 3 Ba at 2.60–2.82 Å
O ×2 at 0.8554 0.7460 0.7262; neighbours 1 Cu at 2.01 Å, 3 Y at 2.32–2.36 Å, 2 Ba at 2.93–3.00 Å
O ×2 at 0.6424 0.2528 0.2288; neighbours 1 Cu at 2.01 Å, 3 Y at 2.30–2.36 Å, 1 Ba at 2.96 Å, 1 Sr at 3.03 Å
O ×2 at 0.1487 0.2427 0.2753; neighbours 1 Cu at 2.00 Å, 3 Y at 2.34 Å, 1 Sr at 2.85 Å, 1 Ba at 3.04 Å
O ×2 at 0.3562 0.7543 0.7722; neighbours 1 Cu at 2.01 Å, 3 Y at 2.31–2.36 Å, 2 Ba at 2.93–3.00 Å
O ×2 at 0.6661 0.2565 0.9325; neighbours 1 Cu at 1.97 Å, 3 Y at 2.29–2.35 Å, 2 Ba at 3.04–3.22 Å
O ×2 at 0.8357 0.7423 0.4328; neighbours 1 Cu at 1.96 Å, 3 Y at 2.27–2.35 Å, 1 Ba at 3.04 Å, 1 Sr at 3.30 Å
O ×2 at 0.3335 0.7566 0.0672; neighbours 1 Cu at 1.97 Å, 3 Y at 2.28–2.35 Å, 2 Ba at 3.03–3.22 Å
O ×2 at 0.1674 0.2420 0.5658; neighbours 1 Cu at 1.96 Å, 3 Y at 2.27–2.36 Å, 1 Sr at 2.95 Å, 1 Ba at 3.22 Å
Volume 482.4 Å³ per formula unit, formation energy -2566 kcal/mol